## SrAg2A2 in I4/mmm (No. 139): A = Si, Ge and Sn (computed, machine-learned potential, ±5 kJ/mol per atom)

{"compound": "SrAg2Si2", "a (Å)": "4.356", "c (Å)": "10.448", "volume per formula unit (Å³)": "99.1", "formation energy (kJ/mol)": "−124"}
{"compound": "SrAg2Ge2", "a (Å)": "4.417", "c (Å)": "10.740", "volume per formula unit (Å³)": "104.8", "formation energy (kJ/mol)": "−161"}
{"compound": "SrAg2Sn2", "a (Å)": "4.634", "c (Å)": "11.513", "volume per formula unit (Å³)": "123.6", "formation energy (kJ/mol)": "−185"}

* * *

## Relaxed crystal structure (±3 kJ/mol per atom)

Ag6SrO4
Space group Pnna (No. 52), 44 atoms in the conventional cell
Cell: a = 6.474 Å, b = 12.342 Å, c = 8.870 Å
Sr ×4 at 0.2500 0.5000 0.3830
Ag ×8 at 0.4222 0.2607 0.0390
Ag ×4 at 0.4082 0.7500 0.2500
Ag ×8 at 0.2968 0.6217 0.7347
Ag ×4 at 0.5000 0.5000 0.0000
O ×8 at 0.5961 0.6038 0.8266
O ×8 at 0.5469 0.8805 0.0849
Volume 177.2 Å³ per formula unit, formation energy -745 kJ/mol

* * *

## Crystal structures of FeAgTe2 (±7 meV/atom)

A) P-3m1, 94.7 Å³ per formula unit, energy above the lowest 155 meV/atom
   Fe: 4 Te at 2.59 Å, 2 Ag at 2.83 Å
   Ag: 3 Fe at 2.83 Å, 6 Te at 2.93–3.38 Å
   Ag: 6 Te at 2.95 Å
   Te: 2 Fe at 2.59 Å, 3 Ag at 2.93–3.38 Å

B) P-3m1, 91.1 Å³ per formula unit, energy above the lowest 0 meV/atom
   Fe: 6 Te at 2.75 Å, 2 Ag at 3.09 Å
   Ag: 6 Te at 2.93 Å, 2 Fe at 3.09 Å
   Te: 3 Fe at 2.75 Å, 3 Ag at 2.93 Å

C) Pmn2_1, 96.2 Å³ per formula unit, energy above the lowest 74 meV/atom
   Fe: 4 Te at 2.55–2.57 Å, 4 Ag at 2.99–3.21 Å
   Fe: 5 Te at 2.64–2.67 Å, 1 Ag at 2.90 Å
   Ag: 2 Fe at 2.90–3.19 Å, 6 Te at 2.96–3.04 Å
   Ag: 5 Te at 2.76–3.30 Å, 3 Fe at 2.99–3.21 Å
   Te: 3 Fe at 2.57–2.64 Å, 1 Ag at 3.04 Å
   Te: 2 Fe at 2.55 Å, 4 Ag at 3.01–3.30 Å
   Te: 2 Fe at 2.56–2.65 Å, 3 Ag at 2.76–2.81 Å
   Te: 2 Fe at 2.67 Å, 3 Ag at 2.96–2.98 Å